Relaxed crystal structure (calculated, machine-learned potential, ±0.05 eV/atom)

### Sc5Re24
Space group I-43m (No. 217), 58 atoms in the conventional cell
Cell: a = 9.677 Å
Sc ×8; neighbours 15 Re at 2.77–3.22 Å, 1 Sc at 3.07 Å
Sc ×2; neighbours 12 Re at 3.03 Å, 4 Sc at 3.07 Å
Re ×24; neighbours 11 Re at 2.53–2.91 Å, 2 Sc at 2.77–3.22 Å
Re ×24; neighbours 8 Re at 2.53–2.87 Å, 4 Sc at 2.98–3.08 Å
Volume 453.1 Å³ per formula unit, formation energy -0.192 eV/atom
Same arrangement of atoms: Mg24Tb5, Mg24Dy5, Hf5Re24, Ti5Re24